# Crystal structures of RbNaMg14O15 (calculated, ±7 meV/atom)

A) Pmm2, 348.2 Å³ per formula unit, energy above the lowest 16 meV/atom
   Rb: 6 O at 2.46–3.44 Å
   Na: 5 O at 2.15–2.39 Å
   Mg: 3 to 6 O at 1.88–2.23 Å
   O: 3 to 6 Mg at 1.88–2.23 Å, 0 to 2 Rb at 2.46–3.44 Å, 0 to 2 Na at 2.15–2.39 Å
B) Pmm2, 314.3 Å³ per formula unit, energy above the lowest 31 meV/atom
   Rb: 11 O at 2.32–3.74 Å
   Na: 6 O at 2.11–2.32 Å
   Mg: 4 to 6 O at 1.88–2.36 Å
   O: 4 to 6 Mg at 1.88–2.36 Å, 0 to 2 Na at 2.11–2.32 Å, 0 to 2 Rb at 2.32–3.74 Å
C) Pmm2, 382.0 Å³ per formula unit, energy above the lowest 48 meV/atom
   Rb: 5 O at 2.62–3.14 Å
   Na: 4 O at 2.16–2.22 Å
   Mg: 4 to 6 O at 1.89–2.44 Å
   O: 3 to 6 Mg at 1.89–2.44 Å, 0 to 2 Rb at 2.62–3.14 Å, 0 to 2 Na at 2.16–2.22 Å
D) Pmm2, 314.3 Å³ per formula unit, energy above the lowest 0 meV/atom
   Rb: 11 O at 2.32–3.73 Å
   Na: 6 O at 2.13–2.40 Å
   Mg: 4 to 6 O at 1.88–2.34 Å
   O: 4 to 6 Mg at 1.88–2.34 Å, 0 to 2 Na at 2.13–2.40 Å, 0 to 2 Rb at 2.32–3.73 Å